Crystal structures (calculated, ±1.2 kcal/mol per atom)

### LuSi2
Space group P6/mmm (No. 191), 3 atoms in the conventional cell
Cell: a = 4.052 Å, c = 3.765 Å
Lu ×1 at 0.0000 0.0000 0.0000; neighbours 12 Si at 3.00 Å, 8 Lu at 3.76–4.05 Å
Si ×2 at 0.3333 0.6667 0.5000; neighbours 3 Si at 2.34 Å, 6 Lu at 3.00 Å
Volume 53.5 Å³ per formula unit, formation energy -29 kcal/mol

### Sm3Lu
Space group P6_3/mmc (No. 194), 8 atoms in the conventional cell
Cell: a = 7.165 Å, c = 5.726 Å
Sm ×6 at 0.3366 0.1683 0.7500; neighbours 4 Lu at 3.52–3.58 Å, 8 Sm at 3.54–3.62 Å
Lu ×2 at 0.6667 0.3333 0.2500; neighbours 12 Sm at 3.52–3.58 Å
Volume 127.3 Å³ per formula unit, formation energy 2 kcal/mol

### SmLu3
Space group P6_3/mmc (No. 194), 8 atoms in the conventional cell
Cell: a = 7.080 Å, c = 5.588 Å
Sm ×2 at 0.3333 0.6667 0.7500; neighbours 12 Lu at 3.47–3.54 Å
Lu ×6 at 0.1652 0.3305 0.2500; neighbours 8 Lu at 3.45–3.57 Å, 4 Sm at 3.47–3.54 Å
Volume 121.3 Å³ per formula unit, formation energy 1 kcal/mol

### SmLuTl2
Space group Fm-3m (No. 225), 16 atoms in the conventional cell
Cell: a = 7.499 Å
Sm ×4 at 0.5000 0.5000 0.0000; neighbours 8 Tl at 3.25 Å, 6 Lu at 3.75 Å
Lu ×4 at 0.5000 0.0000 0.0000; neighbours 8 Tl at 3.25 Å, 6 Sm at 3.75 Å
Tl ×8 at 0.2500 0.2500 0.7500; neighbours 4 Lu at 3.25 Å, 4 Sm at 3.25 Å
Volume 105.4 Å³ per formula unit, formation energy -46 kcal/mol